## Relaxed crystal structures (calculated, machine-learned potential, ±3 kJ/mol per atom)

### MgMo2WTe4S2
Space group P3m1 (No. 156), 10 atoms in the conventional cell
Cell: a = 3.378 Å, c = 22.924 Å
Mg ×1 at 0.0000 0.0000 0.8481; neighbours 2 Te at 3.08–3.13 Å, 6 Mg at 3.38 Å
Te ×1 at 0.0000 0.0000 0.9826; neighbours 3 Mo at 2.69 Å, 1 Mg at 3.08 Å
Te ×1 at 0.0000 0.0000 0.5494; neighbours 3 W at 2.70 Å
Te ×1 at 0.0000 0.0000 0.1444; neighbours 3 Mo at 2.70 Å
Te ×1 at 0.0000 0.0000 0.7117; neighbours 3 W at 2.69 Å, 1 Mg at 3.13 Å
Mo ×1 at 0.6667 0.3333 0.0632; neighbours 6 Te at 2.69 Å, 6 Mo at 3.38 Å
Mo ×1 at 0.0000 0.0000 0.3471; neighbours 6 S at 2.46 Å
W ×1 at 0.6667 0.3333 0.6308; neighbours 6 Te at 2.69 Å, 6 W at 3.38 Å
S ×1 at 0.6667 0.3333 0.4121; neighbours 3 Mo at 2.46 Å
S ×1 at 0.6667 0.3333 0.2820; neighbours 3 Mo at 2.46 Å
Volume 226.6 Å³ per formula unit, formation energy -325 kJ/mol

### MgMo2WTe4S2
Space group P1 (No. 1), 10 atoms in the conventional cell
Cell: a = 3.378 Å, b = 3.379 Å, c = 34.200 Å, α = 87.57 °, β = 87.77 °, γ = 60.01 °
Mg ×1 at 0.0959 0.0782 0.4439; neighbours 1 S at 2.70 Å, 1 Te at 3.10 Å
Te ×1 at 0.5214 0.5340 0.0756; neighbours 3 Mo at 2.69 Å
Te ×1 at 0.0697 0.0493 0.5345; neighbours 3 Mo at 2.69 Å, 1 Mg at 3.10 Å
Te ×1 at 0.4954 0.5005 0.1840; neighbours 3 Mo at 2.69 Å
Te ×1 at 0.0438 0.0159 0.6431; neighbours 3 Mo at 2.69 Å
Mo ×1 at 0.1751 0.1839 0.1297; neighbours 6 Te at 2.69 Å, 6 Mo at 3.38 Å
Mo ×1 at 0.7234 0.6993 0.5888; neighbours 6 Te at 2.69 Å, 6 Mo at 3.38 Å
W ×1 at 0.4570 0.4485 0.3214; neighbours 6 S at 2.45 Å
S ×1 at 0.1133 0.1017 0.3649; neighbours 3 W at 2.45 Å, 1 Mg at 2.70 Å
S ×1 at 0.1341 0.1286 0.2779; neighbours 3 W at 2.45 Å
Volume 337.7 Å³ per formula unit, formation energy -347 kJ/mol

### MgMo2W2Te6S2
Space group P3m1 (No. 156), 13 atoms in the conventional cell
Cell: a = 3.431 Å, c = 39.190 Å
Mg ×1 at 0.6667 0.3333 0.2119; neighbours 3 S at 2.88 Å, 1 Te at 3.25 Å
Te ×1 at 0.3333 0.6667 0.6951; neighbours 3 W at 2.70 Å
Te ×1 at 0.6667 0.3333 0.0351; neighbours 3 W at 2.70 Å
Te ×1 at 0.6667 0.3333 0.4211; neighbours 3 Mo at 2.70 Å
Te ×1 at 0.6667 0.3333 0.1291; neighbours 3 W at 2.71 Å, 1 Mg at 3.25 Å
Te ×1 at 0.6667 0.3333 0.5148; neighbours 3 Mo at 2.70 Å
Te ×1 at 0.3333 0.6667 0.6012; neighbours 3 W at 2.70 Å
Mo ×1 at 0.3333 0.6667 0.4680; neighbours 6 Te at 2.70 Å, 6 Mo at 3.43 Å
Mo ×1 at 0.6667 0.3333 0.3036; neighbours 6 S at 2.46–2.49 Å
W ×1 at 0.3333 0.6667 0.0820; neighbours 6 Te at 2.70 Å, 6 W at 3.43 Å
W ×1 at 0.6667 0.3333 0.6482; neighbours 6 Te at 2.70 Å, 6 W at 3.43 Å
S ×1 at 0.3333 0.6667 0.3409; neighbours 3 Mo at 2.46 Å
S ×1 at 0.3333 0.6667 0.2653; neighbours 3 Mo at 2.49 Å, 3 Mg at 2.88 Å
Volume 399.5 Å³ per formula unit, formation energy -333 kJ/mol

### MgMo2WTe2S4
Space group P1 (No. 1), 10 atoms in the conventional cell
Cell: a = 3.274 Å, b = 3.274 Å, c = 32.035 Å, α = 87.87 °, β = 87.23 °, γ = 60.00 °
Mg ×1 at 0.4204 0.1234 0.4589; neighbours 2 S at 2.66–2.74 Å
Te ×1 at 0.9069 0.5256 0.0626; neighbours 3 Mo at 2.67 Å, 6 Te at 3.27 Å
Te ×1 at 0.8610 0.5055 0.1811; neighbours 3 Mo at 2.68 Å, 6 Te at 3.27 Å
Mo ×1 at 0.5506 0.1823 0.1217; neighbours 6 Te at 2.67 Å, 6 Mo at 3.27 Å
Mo ×1 at 0.8033 0.4805 0.3281; neighbours 6 S at 2.42 Å
W ×1 at 0.0344 0.7677 0.5923; neighbours 6 S at 2.43 Å
S ×1 at 0.4515 0.1390 0.3757; neighbours 3 Mo at 2.43 Å, 1 Mg at 2.66 Å
S ×1 at 0.3863 0.1091 0.5445; neighbours 3 W at 2.43 Å, 1 Mg at 2.74 Å
S ×1 at 0.3493 0.0929 0.6398; neighbours 3 W at 2.43 Å
S ×1 at 0.4884 0.1552 0.2806; neighbours 3 Mo at 2.42 Å
Volume 297.0 Å³ per formula unit, formation energy -541 kJ/mol

### MgMo3WTe4S4
Space group Cm (No. 8), 26 atoms in the conventional cell
Cell: a = 5.774 Å, b = 3.333 Å, c = 38.615 Å, β = 92.91 °
Mg ×2 at 0.8890 0.0000 0.3753; neighbours 2 S at 2.65–2.73 Å
Te ×2 at 0.8329 0.5000 0.7045; neighbours 3 Mo at 2.68 Å
Te ×2 at 0.4431 0.0000 0.0491; neighbours 3 Mo at 2.68 Å
Te ×2 at 0.4761 0.0000 0.1461; neighbours 3 Mo at 2.69 Å
Te ×2 at 0.8000 0.5000 0.6076; neighbours 3 Mo at 2.68 Å
Mo ×2 at 0.7929 0.0000 0.0975; neighbours 6 Te at 2.68 Å, 6 Mo at 3.33 Å
Mo ×2 at 0.5179 0.0000 0.2676; neighbours 6 S at 2.44 Å
Mo ×2 at 0.9832 0.0000 0.6561; neighbours 6 Te at 2.68 Å, 6 Mo at 3.33 Å
W ×2 at 0.7597 0.5000 0.4851; neighbours 6 S at 2.44 Å
S ×2 at 0.8645 0.0000 0.3065; neighbours 3 Mo at 2.44 Å, 1 Mg at 2.65 Å
S ×2 at 0.9131 0.0000 0.4460; neighbours 3 W at 2.44 Å, 1 Mg at 2.73 Å
S ×2 at 0.9396 0.0000 0.5241; neighbours 3 W at 2.44 Å
S ×2 at 0.8380 0.0000 0.2288; neighbours 3 Mo at 2.44 Å
Volume 371.1 Å³ per formula unit, formation energy -608 kJ/mol

### MgMoW2Te4S2
Space group P3m1 (No. 156), 10 atoms in the conventional cell
Cell: a = 3.372 Å, c = 23.057 Å
Mg ×1 at 0.6667 0.3333 0.8482; neighbours 2 Te at 3.09–3.13 Å, 6 Mg at 3.37 Å
Te ×1 at 0.6667 0.3333 0.9821; neighbours 3 Mo at 2.69 Å, 1 Mg at 3.09 Å
Te ×1 at 0.6667 0.3333 0.5510; neighbours 3 W at 2.70 Å
Te ×1 at 0.6667 0.3333 0.1432; neighbours 3 Mo at 2.69 Å
Te ×1 at 0.6667 0.3333 0.7125; neighbours 3 W at 2.69 Å, 1 Mg at 3.13 Å
Mo ×1 at 0.3333 0.6667 0.0624; neighbours 6 Te at 2.69 Å, 6 Mo at 3.37 Å
W ×1 at 0.3333 0.6667 0.6319; neighbours 6 Te at 2.69 Å, 6 W at 3.37 Å
W ×1 at 0.6667 0.3333 0.3472; neighbours 6 S at 2.46 Å
S ×1 at 0.3333 0.6667 0.4121; neighbours 3 W at 2.46 Å
S ×1 at 0.3333 0.6667 0.2823; neighbours 3 W at 2.46 Å
Volume 227.0 Å³ per formula unit, formation energy -302 kJ/mol

### MgMo2W2Te6S2
Space group P3m1 (No. 156), 13 atoms in the conventional cell
Cell: a = 3.469 Å, c = 37.328 Å
Mg ×1 at 0.6667 0.3333 0.3582; neighbours 3 S at 2.49 Å, 3 Te at 3.03 Å
Te ×1 at 0.0000 0.0000 0.7068; neighbours 3 W at 2.71 Å
Te ×1 at 0.3333 0.6667 0.0537; neighbours 3 W at 2.71 Å
Te ×1 at 0.3333 0.6667 0.4191; neighbours 3 Mo at 2.74 Å, 3 Mg at 3.03 Å
Te ×1 at 0.3333 0.6667 0.1514; neighbours 3 W at 2.71 Å
Te ×1 at 0.3333 0.6667 0.5180; neighbours 3 Mo at 2.70 Å
Te ×1 at 0.0000 0.0000 0.6091; neighbours 3 W at 2.71 Å
Mo ×1 at 0.0000 0.0000 0.4694; neighbours 6 Te at 2.70–2.74 Å, 6 Mo at 3.47 Å
Mo ×1 at 0.3333 0.6667 0.2727; neighbours 6 S at 2.45–2.63 Å
W ×1 at 0.0000 0.0000 0.1025; neighbours 6 Te at 2.71 Å, 6 W at 3.47 Å
W ×1 at 0.3333 0.6667 0.6580; neighbours 6 Te at 2.71 Å, 6 W at 3.47 Å
S ×1 at 0.0000 0.0000 0.3185; neighbours 3 Mg at 2.49 Å, 3 Mo at 2.63 Å
S ×1 at 0.0000 0.0000 0.2351; neighbours 3 Mo at 2.45 Å
Volume 389.0 Å³ per formula unit, formation energy -333 kJ/mol

### MgTiMoS4
Space group Imma (No. 74), 28 atoms in the conventional cell
Cell: a = 7.272 Å, b = 7.425 Å, c = 10.197 Å
Mg ×4 at 0.5000 0.7500 0.1288; neighbours 4 S at 2.40 Å
Ti ×4 at 0.7500 0.7500 0.7500; neighbours 6 S at 2.48 Å
Mo ×4 at 0.5000 0.0000 0.5000; neighbours 6 S at 2.50 Å
S ×8 at 0.2297 0.7500 0.9932; neighbours 1 Mg at 2.40 Å, 1 Ti at 2.48 Å, 2 Mo at 2.50 Å
S ×8 at 0.5000 0.5216 0.7444; neighbours 1 Mg at 2.40 Å, 2 Ti at 2.49 Å, 1 Mo at 2.50 Å
Volume 137.6 Å³ per formula unit, formation energy -786 kJ/mol